## Crystal structures (calculated, ±6 kJ/mol per atom)

Th2Fe5Ni5
Space group Pmmm (No. 47), 12 atoms in the conventional cell
Cell: a = 3.966 Å, b = 5.072 Å, c = 8.703 Å
Th ×1; neighbours 6 Fe at 2.92–2.95 Å, 12 Ni at 3.20–3.22 Å, 8 Th at 3.97–5.07 Å
Th ×1; neighbours 10 Fe at 2.90–3.22 Å, 8 Ni at 3.21 Å, 8 Th at 3.97–5.07 Å
Fe ×2; neighbours 5 Fe at 2.43–2.95 Å, 4 Ni at 2.48 Å, 3 Th at 2.90–2.95 Å
Fe ×2; neighbours 6 Ni at 2.45 Å, 3 Fe at 2.89–2.95 Å, 3 Th at 2.91 Å
Fe ×1; neighbours 4 Fe at 2.43 Å, 4 Ni at 2.53 Å, 4 Th at 3.22 Å
Ni ×1; neighbours 4 Fe at 2.45 Å, 4 Ni at 2.51 Å, 4 Th at 3.22 Å
Ni ×4; neighbours 5 Fe at 2.46–2.53 Å, 3 Ni at 2.51–2.55 Å, 4 Th at 3.20 Å
Volume 175.1 Å³ per formula unit, formation energy -186 kJ/mol

Ti4FeNi
Space group F-43m (No. 216), 96 atoms in the conventional cell
Cell: a = 11.285 Å
Ti ×16; neighbours 3 Ni at 2.47 Å, 3 Fe at 2.51 Å, 9 Ti at 2.88–3.88 Å
Ti ×24; neighbours 2 Ni at 2.53 Å, 2 Fe at 2.86 Å, 10 Ti at 2.88–3.06 Å
Ti ×24; neighbours 2 Fe at 2.63 Å, 2 Ni at 2.91 Å, 10 Ti at 2.92–2.99 Å
Fe ×16; neighbours 9 Ti at 2.51–2.86 Å, 3 Fe at 2.73 Å
Ni ×16; neighbours 9 Ti at 2.47–2.91 Å, 3 Ni at 2.99 Å
Volume 89.8 Å³ per formula unit, formation energy -131 kJ/mol

YFeNi
Space group Imma (No. 74), 12 atoms in the conventional cell
Cell: a = 4.994 Å, b = 5.261 Å, c = 7.336 Å
Y ×4; neighbours 6 Ni at 2.96–3.07 Å, 6 Fe at 3.00–3.06 Å, 4 Y at 3.12–3.18 Å
Fe ×4; neighbours 2 Fe at 2.50 Å, 4 Ni at 2.58 Å, 6 Y at 3.00–3.06 Å
Ni ×4; neighbours 4 Fe at 2.58 Å, 2 Ni at 2.63 Å, 6 Y at 2.96–3.07 Å
Volume 48.2 Å³ per formula unit, formation energy -59 kJ/mol

Zr4FeNi
Space group I422 (No. 97), 12 atoms in the conventional cell
Cell: a = 6.363 Å, c = 5.463 Å
Zr ×8; neighbours 2 Ni at 2.73 Å, 2 Fe at 2.73 Å, 11 Zr at 3.05–3.48 Å
Fe ×2; neighbours 8 Zr at 2.73 Å, 2 Ni at 2.73 Å
Ni ×2; neighbours 8 Zr at 2.73 Å, 2 Fe at 2.73 Å
Volume 110.6 Å³ per formula unit, formation energy -113 kJ/mol
Same arrangement of atoms: MnCoSn4, Zr4CoNi, RhPdPb4

NpFe3
Space group I4/mmm (No. 139), 8 atoms in the conventional cell
Cell: a = 3.862 Å, c = 7.627 Å
Np ×2; neighbours 14 Fe at 2.71–3.81 Å, 12 Np at 3.86–4.69 Å
Fe ×4; neighbours 8 Fe at 2.71–2.73 Å, 4 Np at 2.71 Å
Fe ×2; neighbours 8 Fe at 2.71 Å, 6 Np at 2.73–3.81 Å
Volume 56.9 Å³ per formula unit, formation energy 62 kJ/mol

NpFe2
Space group Fd-3m (No. 227), 24 atoms in the conventional cell
Cell: a = 7.144 Å
Np ×8; neighbours 12 Fe at 2.96 Å, 4 Np at 3.09 Å
Fe ×16; neighbours 6 Fe at 2.53 Å, 6 Np at 2.96 Å
Volume 45.6 Å³ per formula unit, formation energy -4 kJ/mol
Same arrangement of atoms: TmCo2, Au2Pb, CeIr2, ScAl2